# JAl (Pm-3m), J = Pr, Nd, Sm, Gd and Dy (computed, from a machine-learned potential, ±0.05 eV per atom)

{"compound": "PrAl", "a (Å)": "3.694", "volume per formula unit (Å³)": "50.4", "formation energy (eV per formula unit)": "-0.87"}
{"compound": "NdAl", "a (Å)": "3.670", "volume per formula unit (Å³)": "49.4", "formation energy (eV per formula unit)": "-0.89"}
{"compound": "SmAl", "a (Å)": "3.629", "volume per formula unit (Å³)": "47.8", "formation energy (eV per formula unit)": "-0.90"}
{"compound": "GdAl", "a (Å)": "3.609", "volume per formula unit (Å³)": "47.0", "formation energy (eV per formula unit)": "-0.86"}
{"compound": "DyAl", "a (Å)": "3.557", "volume per formula unit (Å³)": "45.0", "formation energy (eV per formula unit)": "-0.95"}


# GSnPS2O12 (Cc), G = Al, Ga and In (±0.03 eV/atom)

compound    a (Å)   b (Å)  c (Å)   β (°)  volume per formula unit (Å³)  G–O distance (Å)  formation energy from the elements (eV/atom)
AlSnPS2O12  14.149  8.193  22.199  90.1   214.5                         1.79              −2.089
GaSnPS2O12  14.246  8.226  22.270  90.9   217.5                         1.85              −1.896
InSnPS2O12  14.604  8.383  22.828  90.6   232.9                         2.03              −1.863


# XTaO4 (I4_1md), X = Ti, V, Cr and Fe (±0.7 kcal/mol per atom)

compound  a (Å)  c (Å)  X–O distance (Å)  energy of formation (kcal/mol)
TiTaO4    6.627  6.161  1.98              -434
VTaO4     6.590  6.064  1.97              -401
CrTaO4    6.559  6.007  1.97              -387
FeTaO4    6.597  6.062  1.99              -346


# As2G (Cm), G = S, Se and Te (±3 kJ/mol per atom)

compound  a (Å)  b (Å)  c (Å)  β (°)  G–As distance (Å)  formation energy (kJ/mol)
As2S      9.200  6.536  5.931  129.9  2.28               4
As2Se     9.314  6.600  6.125  130.5  2.42               2
As2Te     9.616  6.709  6.549  132.0  2.61               20